# Polymorphs of TbAs3 (calculated, machine-learned potential, ±7 meV/atom)

A) Pm-3m, 80.1 Å³ per formula unit, energy above the lowest 13 meV/atom; a = 4.311 Å
   Tb (0.500, 0.500, 0.500): 12 As at 3.05 Å, 6 Tb at 4.31 Å
   As (0.500, 0.000, 0.000): 4 Tb at 3.05 Å
B) P6_3/mmc, 84.1 Å³ per formula unit, energy above the lowest 0 meV/atom; a = 5.942 Å, c = 5.498 Å
   Tb (0.667, 0.333, 0.250): 12 As at 2.98–3.14 Å, 6 Tb at 4.40 Å
   As (0.372, 0.186, 0.750): 2 As at 2.63 Å, 4 Tb at 2.98–3.14 Å

* * *

# Polymorphs of TbAsS

A) Pnma, 61.3 Å³ per formula unit, energy above the lowest 0 meV/atom
   Tb: 5 S at 2.78–2.83 Å, 4 As at 3.05–3.12 Å
   As: 2 As at 2.53 Å, 4 Tb at 3.05–3.12 Å
   S: 5 Tb at 2.78–2.83 Å
B) P2_1/m, 61.3 Å³ per formula unit, energy above the lowest 0 meV/atom
   Tb: 5 S at 2.78–2.83 Å, 4 As at 3.05–3.12 Å
   As: 2 As at 2.53 Å, 4 Tb at 3.05–3.12 Å
   S: 5 Tb at 2.78–2.83 Å

* * *

# Polymorphs of Tb5Au2Sb

A) I4/mcm, 206.8 Å³ per formula unit, energy above the lowest 0 meV/atom; a = 7.913 Å, c = 13.214 Å
   Tb: 3 to 4 Au at 3.00–3.08 Å, 2 Sb at 3.29 Å, 8 to 11 Tb at 3.46–4.22 Å
   Sb: 10 Tb at 3.29 Å
   Au: 8 Tb at 3.00–3.08 Å, 1 Au at 3.02 Å
B) P1, 208.1 Å³ per formula unit, energy above the lowest 213 meV/atom; a = 7.233 Å, b = 7.385 Å, c = 8.211 Å, α = 71.7 °, β = 88.4 °, γ = 88.5 °
   Tb: 2 to 4 Au at 2.85–4.07 Å, 0 to 2 Sb at 3.07–3.27 Å, 7 to 11 Tb at 3.05–4.36 Å
   Sb: 8 to 9 Tb at 3.07–3.27 Å
   Au: 1 to 3 Au at 2.82–2.92 Å, 7 to 9 Tb at 2.85–4.07 Å